Crystal structures (calculated, ±0.05 eV per atom)

### HgRhF6
Space group P-1 (No. 2), 8 atoms in the conventional cell
Cell: a = 5.036 Å, b = 5.061 Å, c = 5.662 Å, α = 91.95 °, β = 115.22 °, γ = 118.44 °
Hg ×1 at 0.0000 0.5000 0.5000
Rh ×1 at 0.0000 0.0000 0.0000
F ×2 at 0.5686 0.6189 0.7722
F ×2 at 0.1682 0.9404 0.7659
F ×2 at 0.1661 0.7825 0.2206
Volume 109.6 Å³ per formula unit, formation energy -11.91 eV per formula unit

---

### ZrZn2
Space group Fd-3m (No. 227), 24 atoms in the conventional cell, origin choice 2
Cell: a = 7.362 Å
Zr ×8 at 0.1250 0.6250 0.1250
Zn ×16 at 0.2500 0.0000 0.2500
Volume 49.9 Å³ per formula unit, formation energy -0.88 eV per formula unit

---

### ScBi3
Space group I4/mmm (No. 139), 8 atoms in the conventional cell
Cell: a = 4.520 Å, c = 10.822 Å
Sc ×2 at 0.0000 0.0000 0.0000
Bi ×4 at 0.5000 0.0000 0.7500
Bi ×2 at 0.0000 0.0000 0.5000
Volume 110.6 Å³ per formula unit, formation energy -0.74 eV per formula unit

---

### MgO
Space group P1 (No. 1), 80 atoms in the conventional cell
Cell: a = 8.932 Å, b = 9.337 Å, c = 10.137 Å, α = 94.44 °, β = 94.08 °, γ = 92.30 °
Mg: neighbours 4 to 6 O at 1.84–2.55 Å
O: neighbours 4 to 6 Mg at 1.84–2.55 Å
Volume 21.0 Å³ per formula unit, formation energy -5.76 eV per formula unit

Crystal structures (±0.05 eV/atom)

Ca3Zn
Space group P2_1/m (No. 11), 8 atoms in the conventional cell
Cell: a = 7.772 Å, b = 5.194 Å, c = 7.775 Å, β = 119.72 °
Ca ×2 at 0.2890 0.7500 0.3726; neighbours 3 Zn at 3.10–3.36 Å, 8 Ca at 3.69–3.87 Å
Ca ×2 at 0.6281 0.7500 0.9162; neighbours 3 Zn at 3.11–3.37 Å, 8 Ca at 3.69–3.87 Å
Ca ×2 at 0.0828 0.7500 0.7129; neighbours 3 Zn at 3.11–3.37 Å, 8 Ca at 3.69–3.89 Å
Zn ×2 at 0.6678 0.7500 0.3339; neighbours 9 Ca at 3.10–3.37 Å
Volume 136.3 Å³ per formula unit, formation energy -0.044 eV/atom

---

MgPrAg
Space group P-62m (No. 189), 9 atoms in the conventional cell
Cell: a = 7.801 Å, c = 4.218 Å
Pr ×3 at 0.4149 0.4149 0.0000; neighbours 5 Ag at 3.16–3.24 Å, 6 Mg at 3.41–3.52 Å, 6 Pr at 4.07–4.22 Å
Mg ×3 at 0.7586 0.7586 0.5000; neighbours 4 Ag at 2.83–3.02 Å, 2 Mg at 3.26 Å, 6 Pr at 3.41–3.52 Å
Ag ×2 at 0.6667 0.3333 0.5000; neighbours 3 Mg at 3.02 Å, 6 Pr at 3.16 Å
Ag ×1 at 0.0000 0.0000 0.0000; neighbours 6 Mg at 2.83 Å, 3 Pr at 3.24 Å
Volume 74.1 Å³ per formula unit, formation energy -0.241 eV/atom

---

Zr19O40
Space group P1 (No. 1), 59 atoms in the conventional cell
Cell: a = 8.043 Å, b = 8.044 Å, c = 10.902 Å, α = 81.46 °, β = 72.84 °, γ = 90.00 °
Zr ×1 at 0.4004 0.8244 0.6251; neighbours 8 O at 2.09–2.36 Å
Zr ×1 at 0.6111 0.9254 0.1235; neighbours 8 O at 2.04–2.44 Å
Zr ×1 at 0.2001 0.9733 0.3750; neighbours 8 O at 2.07–2.39 Å
Zr ×1 at 0.9996 0.8720 0.8824; neighbours 8 O at 2.06–2.40 Å
Zr ×1 at 0.0035 0.6253 0.6267; neighbours 8 O at 2.04–2.39 Å
Zr ×1 at 0.2005 0.7260 0.1252; neighbours 8 O at 2.09–2.37 Å
Zr ×1 at 0.7991 0.7739 0.3779; neighbours 8 O at 2.07–2.37 Å
Zr ×1 at 0.5946 0.6745 0.8819; neighbours 8 O at 2.06–2.40 Å
Zr ×1 at 0.5986 0.4146 0.6259; neighbours 8 O at 2.04–2.42 Å
Zr ×1 at 0.7895 0.5250 0.1236; neighbours 8 O at 2.04–2.47 Å
Zr ×1 at 0.2043 0.4788 0.8687; neighbours 8 O at 2.06–2.40 Å
Zr ×1 at 0.3998 0.5769 0.3752; neighbours 8 O at 2.07–2.35 Å
Zr ×1 at 0.1981 0.2360 0.6267; neighbours 8 O at 2.04–2.48 Å
Zr ×1 at 0.4001 0.3298 0.1238; neighbours 8 O at 2.04–2.39 Å
Zr ×1 at 0.0018 0.3757 0.3728; neighbours 8 O at 2.06–2.45 Å
Zr ×1 at 0.0008 0.1201 0.1237; neighbours 8 O at 2.04–2.40 Å
Zr ×1 at 0.7963 0.0237 0.6256; neighbours 8 O at 2.04–2.39 Å
Zr ×1 at 0.5990 0.1738 0.3741; neighbours 8 O at 2.05–2.43 Å
Zr ×1 at 0.4022 0.0733 0.8668; neighbours 8 O at 2.06–2.42 Å
O ×1 at 0.6417 0.9459 0.5213; neighbours 4 Zr at 2.07–2.35 Å
O ×1 at 0.5333 0.8876 0.7714; neighbours 4 Zr at 2.06–2.39 Å
O ×1 at 0.7411 0.9965 0.2718; neighbours 4 Zr at 2.08–2.34 Å
O ×1 at 0.1664 0.9472 0.9777; neighbours 4 Zr at 2.06–2.38 Å
O ×1 at 0.2417 0.7446 0.5220; neighbours 4 Zr at 2.07–2.35 Å
O ×1 at 0.1495 0.7031 0.7725; neighbours 4 Zr at 2.06–2.39 Å
O ×1 at 0.3388 0.7938 0.2726; neighbours 4 Zr at 2.07–2.44 Å
O ×1 at 0.4454 0.8506 0.0227; neighbours 4 Zr at 2.10–2.38 Å
O ×1 at 0.9593 0.8545 0.4779; neighbours 4 Zr at 2.08–2.37 Å
O ×1 at 0.7581 0.7538 0.9793; neighbours 4 Zr at 2.07–2.31 Å
O ×1 at 0.8584 0.8044 0.7303; neighbours 4 Zr at 2.10–2.40 Å
O ×1 at 0.0587 0.9044 0.2283; neighbours 4 Zr at 2.06–2.37 Å
O ×1 at 0.0355 0.6420 0.0248; neighbours 4 Zr at 2.10–2.40 Å
O ×1 at 0.9416 0.5966 0.2767; neighbours 4 Zr at 2.06–2.47 Å
O ×1 at 0.8357 0.5483 0.5295; neighbours 4 Zr at 2.09–2.45 Å
O ×1 at 0.7414 0.4992 0.7666; neighbours 3 Zr at 2.15–2.34 Å
O ×1 at 0.4634 0.5996 0.7274; neighbours 4 Zr at 2.10–2.38 Å
O ×1 at 0.5567 0.6561 0.4780; neighbours 4 Zr at 2.07–2.42 Å
O ×1 at 0.3512 0.5630 0.9786; neighbours 4 Zr at 2.06–2.38 Å
O ×1 at 0.6576 0.7037 0.2301; neighbours 4 Zr at 2.08–2.36 Å
O ×1 at 0.3415 0.2960 0.7713; neighbours 4 Zr at 2.07–2.31 Å
O ×1 at 0.6277 0.4620 0.0227; neighbours 3 Zr at 2.04–2.19 Å
O ×1 at 0.5421 0.3947 0.2714; neighbours 4 Zr at 2.08–2.35 Å
O ×1 at 0.4413 0.3453 0.5198; neighbours 4 Zr at 2.08–2.35 Å
O ×1 at 0.9591 0.3558 0.9835; neighbours 3 Zr at 2.15–2.34 Å
O ×1 at 0.0762 0.4179 0.7274; neighbours 3 Zr at 2.04–2.20 Å
O ×1 at 0.1566 0.4541 0.4785; neighbours 4 Zr at 2.08–2.35 Å
O ×1 at 0.2585 0.5044 0.2286; neighbours 4 Zr at 2.07–2.35 Å
O ×1 at 0.9455 0.0939 0.7667; neighbours 3 Zr at 2.15–2.34 Å
O ×1 at 0.1406 0.1950 0.2755; neighbours 4 Zr at 2.06–2.40 Å
O ×1 at 0.2410 0.2467 0.0212; neighbours 4 Zr at 2.10–2.42 Å
O ×1 at 0.0403 0.1414 0.5285; neighbours 4 Zr at 2.08–2.43 Å
O ×1 at 0.5534 0.1518 0.9827; neighbours 3 Zr at 2.15–2.34 Å
O ×1 at 0.8656 0.3075 0.2210; neighbours 4 Zr at 2.09–2.43 Å
O ×1 at 0.6422 0.1911 0.7244; neighbours 3 Zr at 2.04–2.20 Å
O ×1 at 0.7608 0.2563 0.4743; neighbours 4 Zr at 2.08–2.38 Å
O ×1 at 0.8538 0.0281 0.0231; neighbours 3 Zr at 2.04–2.19 Å
O ×1 at 0.2561 0.0097 0.7254; neighbours 4 Zr at 2.10–2.40 Å
O ×1 at 0.4595 0.1048 0.2213; neighbours 4 Zr at 2.09–2.39 Å
O ×1 at 0.3631 0.0516 0.4736; neighbours 4 Zr at 2.05–2.48 Å
Volume 665.8 Å³ per formula unit, formation energy -3.533 eV/atom

---

MgCl2O12
Space group P-1 (No. 2), 30 atoms in the conventional cell
Cell: a = 3.271 Å, b = 8.822 Å, c = 17.052 Å, α = 89.80 °, β = 89.74 °, γ = 81.21 °
Mg ×1 at 0.0000 0.5000 0.5000; neighbours 8 O at 2.10–2.56 Å
Mg ×1 at 0.0000 0.0000 0.0000; neighbours 8 O at 2.10–2.56 Å
Cl ×2 at 0.9782 0.3862 0.2522; neighbours 1 O at 1.56 Å
Cl ×2 at 0.0344 0.1130 0.7517; neighbours 1 O at 1.56 Å
O ×2 at 0.0872 0.7165 0.4538; neighbours 1 O at 1.30 Å, 1 Mg at 2.12 Å
O ×2 at 0.9151 0.7831 0.9549; neighbours 1 O at 1.30 Å, 1 Mg at 2.12 Å
O ×2 at 0.4164 0.1636 0.4057; neighbours 1 O at 1.21 Å
O ×2 at 0.5829 0.3356 0.9040; neighbours 1 O at 1.21 Å
O ×2 at 0.5073 0.5001 0.5794; neighbours 1 O at 1.42 Å, 2 Mg at 2.10–2.15 Å
O ×2 at 0.4884 0.0006 0.0794; neighbours 1 O at 1.42 Å, 2 Mg at 2.10–2.15 Å
O ×2 at 0.0843 0.4351 0.7441; neighbours 1 Cl at 1.56 Å
O ×2 at 0.9018 0.0657 0.2444; neighbours 1 Cl at 1.56 Å
O ×2 at 0.6443 0.8426 0.9032; neighbours 2 O at 1.30–1.42 Å, 1 Mg at 2.56 Å
O ×2 at 0.3610 0.6566 0.4024; neighbours 2 O at 1.30–1.42 Å, 1 Mg at 2.56 Å
O ×2 at 0.5810 0.4719 0.9096; neighbours 1 O at 1.21 Å
O ×2 at 0.4007 0.0281 0.4103; neighbours 1 O at 1.21 Å
Volume 243.2 Å³ per formula unit, formation energy -0.118 eV/atom

---

CsH3CN2O
Space group P2_12_12_1 (No. 19), 32 atoms in the conventional cell
Cell: a = 6.383 Å, b = 7.159 Å, c = 8.906 Å
Cs ×4 at 0.8476 0.5743 0.3676; neighbours 3 O at 2.97–3.10 Å, 9 N at 3.22–4.08 Å
H ×4 at 0.9527 0.8197 0.8478; neighbours 1 N at 1.02 Å
H ×4 at 0.8136 0.9913 0.7498; neighbours 1 N at 1.02 Å
H ×4 at 0.8401 0.7278 0.0599; neighbours 1 N at 1.02 Å
C ×4 at 0.6870 0.9161 0.9539; neighbours 1 O at 1.27 Å, 2 N at 1.33–1.39 Å
N ×4 at 0.8158 0.8900 0.8302; neighbours 2 H at 1.02 Å, 1 C at 1.39 Å, 5 Cs at 3.48–3.99 Å
N ×4 at 0.7158 0.8145 0.0771; neighbours 1 H at 1.02 Å, 1 C at 1.33 Å, 4 Cs at 3.22–4.08 Å
O ×4 at 0.5385 0.0339 0.9408; neighbours 1 C at 1.27 Å, 3 Cs at 2.97–3.10 Å
Volume 101.7 Å³ per formula unit, formation energy -0.691 eV/atom

---

Nb12WO33
Space group P1 (No. 1), 46 atoms in the conventional cell
Cell: a = 3.830 Å, b = 11.288 Å, c = 14.984 Å, α = 83.39 °, β = 82.74 °, γ = 80.25 °
Nb ×1 at 0.2415 0.6452 0.8612; neighbours 6 O at 1.78–2.26 Å
Nb ×1 at 0.6274 0.6861 0.0416; neighbours 6 O at 1.82–2.23 Å
Nb ×1 at 0.4630 0.5504 0.6175; neighbours 6 O at 1.78–2.10 Å
Nb ×1 at 0.3562 0.3140 0.9575; neighbours 6 O at 1.82–2.23 Å
Nb ×1 at 0.8774 0.0260 0.2338; neighbours 6 O at 1.79–2.24 Å
Nb ×1 at 0.5379 0.4500 0.3817; neighbours 6 O at 1.78–2.10 Å
Nb ×1 at 0.1355 0.9741 0.7653; neighbours 6 O at 1.79–2.24 Å
Nb ×1 at 0.3011 0.8780 0.5208; neighbours 6 O at 1.84–2.21 Å
Nb ×1 at 0.5321 0.2192 0.7180; neighbours 6 O at 1.80–2.23 Å
Nb ×1 at 0.7021 0.1222 0.4782; neighbours 6 O at 1.84–2.21 Å
Nb ×1 at 0.4754 0.7809 0.2810; neighbours 6 O at 1.80–2.23 Å
Nb ×1 at 0.7521 0.3549 0.1378; neighbours 6 O at 1.78–2.26 Å
W ×1 at 0.7492 0.0000 0.9995; neighbours 4 O at 1.77 Å
O ×1 at 0.7791 0.9258 0.5192; neighbours 3 Nb at 1.98–2.21 Å
O ×1 at 0.5506 0.7453 0.1528; neighbours 2 Nb at 1.84–1.98 Å
O ×1 at 0.6954 0.5251 0.0790; neighbours 2 Nb at 1.82–2.01 Å
O ×1 at 0.8211 0.1809 0.1760; neighbours 2 Nb at 1.85–1.96 Å
O ×1 at 0.4238 0.1304 0.0159; neighbours 1 W at 1.78 Å, 1 Nb at 2.14 Å
O ×1 at 0.0502 0.1742 0.7287; neighbours 3 Nb at 1.98–2.24 Å
O ×1 at 0.3524 0.7233 0.5762; neighbours 2 Nb at 1.84–1.97 Å
O ×1 at 0.3808 0.8396 0.4029; neighbours 2 Nb at 1.84–1.98 Å
O ×1 at 0.7209 0.6536 0.8956; neighbours 3 Nb at 1.98–2.23 Å
O ×1 at 0.0806 0.4513 0.3694; neighbours 2 Nb at 1.78–2.07 Å
O ×1 at 0.4008 0.9761 0.2312; neighbours 3 Nb at 1.98–2.23 Å
O ×1 at 0.6237 0.1605 0.5962; neighbours 2 Nb at 1.84–1.98 Å
O ×1 at 0.3248 0.5981 0.7501; neighbours 2 Nb at 1.78–2.10 Å
O ×1 at 0.8457 0.3081 0.9931; neighbours 3 Nb at 1.97–2.26 Å
O ×1 at 0.1761 0.8191 0.8230; neighbours 2 Nb at 1.85–1.96 Å
O ×1 at 0.2990 0.4750 0.9201; neighbours 2 Nb at 1.82–2.01 Å
O ×1 at 0.9559 0.8258 0.2704; neighbours 3 Nb at 1.97–2.24 Å
O ×1 at 0.2249 0.0744 0.4798; neighbours 3 Nb at 1.99–2.21 Å
O ×1 at 0.5701 0.8697 0.9832; neighbours 1 W at 1.78 Å, 1 Nb at 2.14 Å
O ×1 at 0.9721 0.9657 0.0981; neighbours 1 W at 1.77 Å, 1 Nb at 2.19 Å
O ×1 at 0.5283 0.6245 0.3244; neighbours 2 Nb at 1.80–2.05 Å
O ×1 at 0.6498 0.2770 0.4229; neighbours 2 Nb at 1.84–1.97 Å
O ×1 at 0.2076 0.9390 0.6503; neighbours 2 Nb at 1.79–2.10 Å
O ×1 at 0.7984 0.0612 0.3488; neighbours 2 Nb at 1.79–2.10 Å
O ×1 at 0.6066 0.0240 0.7679; neighbours 3 Nb at 1.99–2.23 Å
O ×1 at 0.9205 0.5487 0.6297; neighbours 2 Nb at 1.78–2.07 Å
O ×1 at 0.4766 0.3755 0.6747; neighbours 2 Nb at 1.80–2.05 Å
O ×1 at 0.4496 0.2548 0.8463; neighbours 2 Nb at 1.84–1.98 Å
O ×1 at 0.6723 0.4020 0.2489; neighbours 2 Nb at 1.78–2.10 Å
O ×1 at 0.0358 0.0343 0.9011; neighbours 1 W at 1.77 Å, 1 Nb at 2.19 Å
O ×1 at 0.2727 0.3465 0.1034; neighbours 3 Nb at 1.98–2.23 Å
O ×1 at 0.5000 0.5001 0.4996; neighbours 2 Nb at 1.90 Å
O ×1 at 0.1467 0.6920 0.0059; neighbours 3 Nb at 1.97–2.26 Å
Volume 630.4 Å³ per formula unit, formation energy -2.773 eV/atom